Relaxed crystal structures (calculated, machine-learned potential, ±3 kJ/mol per atom)

Cs2AgAuF6
Space group Fm-3m (No. 225), 40 atoms in the conventional cell
Cell: a = 9.006 Å
Cs ×8 at 0.7500 0.2500 0.7500
Ag ×4 at 0.0000 0.0000 0.0000
Au ×4 at 0.0000 0.0000 0.5000
F ×24 at 0.7324 0.0000 0.0000
Volume 182.6 Å³ per formula unit, formation energy -1764 kJ/mol
Same arrangement of atoms: Ba2EuNbO6, K2YInF6, Ba2TbBiO6, Cs2KLaCl6

---

LiSrCoNdO4
Space group P1 (No. 1), 8 atoms in the conventional cell
Cell: a = 3.454 Å, b = 4.551 Å, c = 7.062 Å, α = 89.61 °, β = 88.16 °, γ = 89.09 °
Sr ×1 at 0.4180 0.4132 0.1976
Li ×1 at 0.8871 0.8713 0.5054
Nd ×1 at 0.4123 0.3956 0.6984
Co ×1 at 0.9705 0.8964 0.9432
O ×1 at 0.2944 0.9032 0.6746
O ×1 at 0.8983 0.4304 0.4612
O ×1 at 0.4613 0.9178 0.0857
O ×1 at 0.9173 0.4221 0.9247
Volume 110.9 Å³ per formula unit, formation energy -1945 kJ/mol